Polymorphs of CeAuGe (calculated, from a machine-learned potential, ±1.9 kJ/mol)

A) F-43m, 73.6 Å³ per formula unit, relative energy 61.4 kJ/mol; a = 6.653 Å
   Ce (0.750, 0.750, 0.250): 4 Au at 2.88 Å, 6 Ge at 3.33 Å, 12 Ce at 4.70 Å
   Ge (0.250, 0.750, 0.250): 4 Au at 2.88 Å, 6 Ce at 3.33 Å
   Au (0.000, 0.000, 0.500): 4 Ge at 2.88 Å, 4 Ce at 2.88 Å

B) P6_3mc, 67.4 Å³ per formula unit, relative energy 0.0 kJ/mol; a = 4.439 Å, c = 7.895 Å
   Ce (0.000, 0.000, 0.505): 6 Ge at 3.10–3.38 Å, 6 Au at 3.16–3.31 Å, 8 Ce at 3.95–4.44 Å
   Ge (0.333, 0.667, 0.727): 3 Au at 2.59 Å, 6 Ce at 3.10–3.38 Å
   Au (0.667, 0.333, 0.771): 3 Ge at 2.59 Å, 6 Ce at 3.16–3.31 Å

---

Reaction energies between solids at 0 K

AuCl3 + SeCl4 = AuSeCl7   -19 ± 30 kJ/mol
2 CsBr + HgBr2 = Cs2HgBr4   -26 ± 5 kJ/mol
Ag2O + BaO = Ag2BaO2   -42 ± 8 kJ/mol
3 CaO + Tl2O3 = Tl2Ca3O6   -29 ± 18 kJ/mol
3 WO3 + 5 CaO = Ca5W3O14   -376 ± 40 kJ/mol
CsI + MnI2 = CsMnI3   -15 ± 4 kJ/mol
SrSe + Tb2Se3 = SrTb2Se4   -6 ± 20 kJ/mol
5 Al2O3 + 3 Gd2O3 = 2 Gd3Al5O12   -203 ± 60 kJ/mol
2 K2O + 3 BeO = K4Be3O5   -142 ± 19 kJ/mol
CsI + 2 AgI = CsAg2I3   -7 ± 4 kJ/mol

---

Lowest-energy products of mixtures of solids, 0 K

2 AuCl3 + 2 Tl ⟶ Au + TlCl2 + TlAuCl4   -97 ± 5 kcal/mol
PaCl5 + IrCl3: no products of lower energy found
MgSe + PuSe2: no products of lower energy found
XeF6 + 2 Rh ⟶ Xe + 2 RhF3   -223 ± 4 kcal/mol
NaCl + CCl4: no products of lower energy found
Dy2O3 + Sr: no products of lower energy found